Isostructural TAuSb2, T = Ce, Pr, Nd and Sm, P4/nmm (No. 129) (calculated, from a machine-learned potential, ±0.05 eV/atom)

CeAuSb2: a 4.378 Å; c 10.186 Å; volume per formula unit 97.6 Å³; T–Sb distance 3.19 Å; formation energy -0.858 eV/atom. PrAuSb2: a 4.373 Å; c 10.211 Å; volume per formula unit 97.6 Å³; T–Sb distance 3.19 Å; formation energy -0.850 eV/atom. NdAuSb2: a 4.362 Å; c 10.165 Å; volume per formula unit 96.7 Å³; T–Sb distance 3.18 Å; formation energy -0.840 eV/atom. SmAuSb2: a 4.349 Å; c 10.057 Å; volume per formula unit 95.1 Å³; T–Sb distance 3.16 Å; formation energy -0.811 eV/atom.